Lowest-energy products of mixtures of solids, 0 K (computed, from a machine-learned potential)

RhCl3 + HfCl4: no products of lower energy found
Gd2Se3 + Pd: no products of lower energy found
Li2S + Th: no products of lower energy found
4 RhCl3 + 3 Th = 4 Rh + 3 ThCl4   -2367 ± 40 kJ/mol
15 PbBr2 + 10 Tl = 5 Pb + 2 Tl3PbBr5 + 4 TlPb2Br5   -430 ± 80 kJ/mol
HoF3 + Ni: no products of lower energy found
3 BaO + 2 Tb = 3 Ba + Tb2O3   -201 ± 15 kJ/mol
As2S3 + 2 Tm = 2 As + Tm2S3   -1053 ± 20 kJ/mol
WBr4 + CrBr3: no products of lower energy found
EuF2 + Pd: no products of lower energy found